# Crystal structures (computed, ±0.05 eV per atom)

### Li4Mn7P6O24
Space group P1 (No. 1), 41 atoms in the conventional cell
Cell: a = 6.555 Å, b = 8.120 Å, c = 9.540 Å, α = 102.02 °, β = 107.22 °, γ = 101.35 °
Li ×1 at 0.5602 0.9730 0.9201; neighbours 4 O at 2.03–2.28 Å
Li ×1 at 0.3122 0.4340 0.6653; neighbours 5 O at 1.88–2.27 Å
Li ×1 at 0.2502 0.4972 0.3875; neighbours 5 O at 2.00–2.09 Å
Li ×1 at 0.7024 0.5657 0.3507; neighbours 6 O at 1.90–2.48 Å
Mn ×1 at 0.0839 0.7737 0.5586; neighbours 5 O at 2.00–2.24 Å
Mn ×1 at 0.2739 0.8007 0.2735; neighbours 5 O at 2.10–2.22 Å
Mn ×1 at 0.0334 0.0064 0.0177; neighbours 5 O at 2.12–2.25 Å
Mn ×1 at 0.6673 0.5745 0.9064; neighbours 6 O at 2.08–2.37 Å
Mn ×1 at 0.3584 0.4413 0.0875; neighbours 6 O at 2.07–2.23 Å
Mn ×1 at 0.7241 0.1986 0.7230; neighbours 5 O at 2.07–2.26 Å
Mn ×1 at 0.9103 0.2447 0.4594; neighbours 6 O at 1.98–2.66 Å
P ×1 at 0.0927 0.5915 0.8278; neighbours 4 O at 1.53–1.55 Å
P ×1 at 0.2457 0.1553 0.7809; neighbours 4 O at 1.52–1.55 Å
P ×1 at 0.6018 0.7706 0.6240; neighbours 4 O at 1.51–1.58 Å
P ×1 at 0.3919 0.2268 0.3776; neighbours 4 O at 1.53–1.55 Å
P ×1 at 0.7571 0.8451 0.2253; neighbours 4 O at 1.49–1.57 Å
P ×1 at 0.8894 0.3928 0.1545; neighbours 4 O at 1.53–1.56 Å
O ×1 at 0.0911 0.7727 0.9117; neighbours 1 P at 1.53 Å, 1 Mn at 2.12 Å
O ×1 at 0.0713 0.5629 0.6576; neighbours 1 P at 1.55 Å, 1 Li at 2.05 Å, 2 Mn at 2.12–2.66 Å
O ×1 at 0.2768 0.9726 0.7435; neighbours 1 P at 1.52 Å, 1 Mn at 2.00 Å, 1 Li at 2.10 Å
O ×1 at 0.0343 0.1767 0.6705; neighbours 1 P at 1.54 Å, 2 Mn at 2.17–2.26 Å
O ×1 at 0.2296 0.1882 0.9428; neighbours 1 P at 1.55 Å, 2 Mn at 2.07–2.14 Å
O ×1 at 0.3124 0.5513 0.9031; neighbours 1 P at 1.54 Å, 2 Mn at 2.11–2.29 Å, 1 Li at 2.27 Å
O ×1 at 0.1114 0.5183 0.1662; neighbours 1 P at 1.56 Å, 1 Li at 2.09 Å, 2 Mn at 2.12–2.20 Å
O ×1 at 0.3741 0.7569 0.4985; neighbours 1 P at 1.58 Å, 1 Li at 2.03 Å, 2 Mn at 2.16 Å
O ×1 at 0.2409 0.2840 0.4619; neighbours 1 P at 1.53 Å, 2 Li at 1.93–2.00 Å, 1 Mn at 2.12 Å
O ×1 at 0.4520 0.2813 0.7769; neighbours 1 P at 1.54 Å, 1 Li at 1.98 Å, 2 Mn at 2.18–2.37 Å
O ×1 at 0.5519 0.6241 0.6957; neighbours 1 P at 1.52 Å, 1 Li at 1.88 Å, 1 Mn at 2.08 Å
O ×1 at 0.6926 0.9466 0.7518; neighbours 1 P at 1.55 Å, 1 Li at 2.03 Å, 1 Mn at 2.10 Å
O ×1 at 0.2710 0.0519 0.2491; neighbours 1 P at 1.55 Å, 2 Mn at 2.10–2.20 Å
O ×1 at 0.4511 0.3737 0.3054; neighbours 1 P at 1.54 Å, 2 Li at 1.90–2.04 Å, 1 Mn at 2.20 Å
O ×1 at 0.5432 0.7179 0.2222; neighbours 1 P at 1.56 Å, 1 Li at 2.12 Å, 2 Mn at 2.16–2.23 Å
O ×1 at 0.7593 0.7461 0.5384; neighbours 1 P at 1.51 Å, 1 Li at 1.95 Å, 1 Mn at 2.04 Å
O ×1 at 0.5992 0.2090 0.4943; neighbours 1 P at 1.54 Å, 2 Mn at 2.12–2.14 Å
O ×1 at 0.8968 0.4577 0.8368; neighbours 1 P at 1.55 Å, 2 Mn at 2.07–2.12 Å
O ×1 at 0.6916 0.4587 0.0842; neighbours 1 P at 1.53 Å, 2 Mn at 2.09–2.17 Å, 1 Li at 2.48 Å
O ×1 at 0.7609 0.8282 0.0593; neighbours 1 P at 1.57 Å, 2 Mn at 2.11–2.25 Å, 1 Li at 2.26 Å
O ×1 at 0.9606 0.7950 0.3195; neighbours 1 P at 1.55 Å, 2 Mn at 2.22–2.24 Å, 1 Li at 2.39 Å
O ×1 at 0.7533 0.0281 0.2887; neighbours 1 P at 1.49 Å, 1 Mn at 1.98 Å
O ×1 at 0.9130 0.4183 0.3245; neighbours 1 P at 1.55 Å, 2 Li at 2.03 Å, 1 Mn at 2.10 Å
O ×1 at 0.8606 0.2067 0.0618; neighbours 1 P at 1.53 Å, 1 Mn at 2.20 Å, 1 Li at 2.28 Å
Volume 455.8 Å³ per formula unit, formation energy -102.94 eV per formula unit

---

### VAl3
Space group Pm-3m (No. 221), 4 atoms in the conventional cell
Cell: a = 3.892 Å
Al ×3 at 0.5000 0.5000 0.0000; neighbours 8 Al at 2.75 Å, 4 V at 2.75 Å
V ×1 at 0.0000 0.0000 0.0000; neighbours 12 Al at 2.75 Å
Volume 59.0 Å³ per formula unit, formation energy -0.64 eV per formula unit
Same arrangement of atoms: Ni3Zn, NiAg3, Rb3Ti, Ca3Mg

---

### Ba6YBr15
Space group P-1 (No. 2), 88 atoms in the conventional cell
Cell: a = 11.120 Å, b = 14.880 Å, c = 20.477 Å, α = 69.80 °, β = 89.79 °, γ = 87.60 °
Ba ×2 at 0.3748 0.1894 0.1184; neighbours 7 Br at 3.17–3.46 Å
Ba ×2 at 0.8388 0.1973 0.0830; neighbours 7 Br at 3.15–3.75 Å
Ba ×2 at 0.1359 0.5323 0.1572; neighbours 8 Br at 3.12–3.65 Å
Ba ×2 at 0.5811 0.5294 0.0890; neighbours 9 Br at 3.12–3.73 Å
Ba ×2 at 0.6420 0.8883 0.1116; neighbours 8 Br at 3.18–3.94 Å
Ba ×2 at 0.1123 0.9071 0.1310; neighbours 9 Br at 3.20–3.99 Å
Ba ×2 at 0.6243 0.1032 0.3762; neighbours 9 Br at 3.20–3.83 Å
Ba ×2 at 0.1325 0.1072 0.3838; neighbours 9 Br at 3.17–4.03 Å
Ba ×2 at 0.1376 0.4922 0.4060; neighbours 8 Br at 3.10–3.76 Å
Ba ×2 at 0.6899 0.4396 0.3845; neighbours 8 Br at 3.10–3.46 Å
Ba ×2 at 0.3823 0.8179 0.3989; neighbours 7 Br at 3.14–3.51 Å
Ba ×2 at 0.9118 0.8116 0.3835; neighbours 7 Br at 3.17–3.47 Å
Y ×2 at 0.8762 0.3257 0.2495; neighbours 6 Br at 2.71–2.83 Å
Y ×2 at 0.4019 0.6436 0.2580; neighbours 6 Br at 2.73–2.82 Å
Br ×2 at 0.4025 0.6644 0.9486; neighbours 4 Ba at 3.23–3.46 Å
Br ×2 at 0.1050 0.1212 0.1339; neighbours 3 Ba at 3.17–3.20 Å
Br ×2 at 0.6234 0.0700 0.1593; neighbours 3 Ba at 3.17 Å
Br ×2 at 0.8802 0.4328 0.1075; neighbours 1 Y at 2.79 Å, 3 Ba at 3.54–3.75 Å
Br ×2 at 0.7020 0.7268 0.0429; neighbours 3 Ba at 3.12–3.22 Å
Br ×2 at 0.0408 0.7378 0.0673; neighbours 3 Ba at 3.12–3.34 Å
Br ×2 at 0.6295 0.3611 0.2488; neighbours 1 Y at 2.77 Å, 3 Ba at 3.39–3.83 Å
Br ×2 at 0.3133 0.4323 0.0785; neighbours 4 Ba at 3.18–3.48 Å
Br ×2 at 0.8701 0.8328 0.2231; neighbours 3 Ba at 3.22–3.30 Å
Br ×2 at 0.1186 0.2995 0.2405; neighbours 1 Y at 2.72 Å, 2 Ba at 3.30 Å
Br ×2 at 0.9335 0.4903 0.2806; neighbours 1 Y at 2.83 Å, 3 Ba at 3.29–3.44 Å
Br ×2 at 0.3756 0.0009 0.0633; neighbours 4 Ba at 3.32–3.39 Å
Br ×2 at 0.8689 0.0109 0.0434; neighbours 4 Ba at 3.15–3.36 Å
Br ×2 at 0.4231 0.8339 0.2365; neighbours 1 Y at 2.73 Å, 3 Ba at 3.28–3.99 Å
Br ×2 at 0.3671 0.6775 0.1187; neighbours 1 Y at 2.75 Å, 2 Ba at 3.34–3.37 Å
Br ×2 at 0.8555 0.2440 0.3918; neighbours 1 Y at 2.76 Å, 3 Ba at 3.34–3.66 Å
Br ×2 at 0.8507 0.1435 0.2528; neighbours 1 Y at 2.71 Å, 3 Ba at 3.29–4.03 Å
Br ×2 at 0.3688 0.9891 0.4564; neighbours 4 Ba at 3.15–3.48 Å
Br ×2 at 0.8940 0.9855 0.4394; neighbours 4 Ba at 3.17–3.43 Å
Br ×2 at 0.3296 0.4576 0.2877; neighbours 1 Y at 2.77 Å, 2 Ba at 3.29–3.38 Å
Br ×2 at 0.6403 0.6183 0.2347; neighbours 1 Y at 2.73 Å, 3 Ba at 3.32–3.94 Å
Br ×2 at 0.3859 0.1503 0.2814; neighbours 3 Ba at 3.18–3.45 Å
Br ×2 at 0.8647 0.5821 0.4242; neighbours 4 Ba at 3.24–3.34 Å
Br ×2 at 0.1540 0.6829 0.2642; neighbours 1 Y at 2.81 Å, 3 Ba at 3.30–3.65 Å
Br ×2 at 0.5221 0.2694 0.4443; neighbours 3 Ba at 3.10–3.39 Å
Br ×2 at 0.1702 0.2708 0.4529; neighbours 3 Ba at 3.10–3.29 Å
Br ×2 at 0.4490 0.5835 0.4022; neighbours 1 Y at 2.82 Å, 3 Ba at 3.46–3.76 Å
Br ×2 at 0.1446 0.9316 0.3172; neighbours 4 Ba at 3.22–3.97 Å
Br ×2 at 0.6399 0.8960 0.3584; neighbours 3 Ba at 3.14–3.23 Å
Br ×2 at 0.8362 0.3288 0.5377; neighbours 4 Ba at 3.27–3.47 Å
Volume 794.2 Å³ per formula unit, formation energy -53.67 eV per formula unit

---

### SrRhN2
Space group P2_1/c (No. 14), 16 atoms in the conventional cell
Cell: a = 6.012 Å, b = 8.173 Å, c = 5.237 Å, β = 109.74 °
Sr ×4 at 0.3357 0.8997 0.6563; neighbours 7 N at 2.54–3.16 Å
Rh ×4 at 0.1106 0.3568 0.5507; neighbours 4 N at 1.87–2.03 Å, 1 Rh at 2.66 Å
N ×4 at 0.2318 0.9091 0.0963; neighbours 2 Rh at 1.99–2.03 Å, 4 Sr at 2.58–2.93 Å
N ×4 at 0.2616 0.3172 0.9445; neighbours 2 Rh at 1.87–1.98 Å, 3 Sr at 2.54–3.16 Å
Volume 60.6 Å³ per formula unit, formation energy 0.10 eV per formula unit

---

### V7P6O24
Space group P-1 (No. 2), 37 atoms in the conventional cell
Cell: a = 6.357 Å, b = 8.060 Å, c = 9.209 Å, α = 105.94 °, β = 108.63 °, γ = 101.91 °
V ×2 at 0.9550 0.2873 0.4789; neighbours 6 O at 1.91–2.07 Å
V ×2 at 0.7283 0.1901 0.7194; neighbours 5 O at 2.06–2.14 Å
V ×2 at 0.3912 0.4645 0.1179; neighbours 6 O at 1.88–2.08 Å
V ×1 at 0.0000 0.0000 0.0000; neighbours 6 O at 2.10–2.22 Å
P ×2 at 0.9037 0.4065 0.1630; neighbours 4 O at 1.49–1.55 Å
P ×2 at 0.7731 0.8573 0.2309; neighbours 4 O at 1.50–1.56 Å
P ×2 at 0.3998 0.2415 0.3730; neighbours 4 O at 1.52–1.56 Å
O ×2 at 0.8667 0.2128 0.0700; neighbours 1 P at 1.49 Å, 1 V at 2.10 Å
O ×2 at 0.9314 0.4533 0.3448; neighbours 1 P at 1.55 Å, 2 V at 2.05–2.07 Å
O ×2 at 0.7900 0.0543 0.2935; neighbours 1 P at 1.50 Å, 1 V at 1.96 Å
O ×2 at 0.9843 0.8212 0.3423; neighbours 1 P at 1.54 Å, 2 V at 2.04–2.09 Å
O ×2 at 0.7731 0.7994 0.0553; neighbours 1 P at 1.56 Å, 2 V at 2.08–2.22 Å
O ×2 at 0.6935 0.4679 0.0835; neighbours 1 P at 1.55 Å, 2 V at 2.02–2.04 Å
O ×2 at 0.8766 0.4686 0.8360; neighbours 1 P at 1.54 Å, 2 V at 2.02–2.06 Å
O ×2 at 0.6363 0.2478 0.4982; neighbours 1 P at 1.56 Å, 2 V at 2.06–2.14 Å
O ×2 at 0.7510 0.7128 0.5333; neighbours 1 P at 1.52 Å, 1 V at 1.91 Å
O ×2 at 0.5443 0.7376 0.2263; neighbours 1 P at 1.55 Å, 2 V at 2.02–2.10 Å
O ×2 at 0.4524 0.3735 0.2894; neighbours 1 P at 1.52 Å, 1 V at 1.88 Å
O ×2 at 0.2739 0.0501 0.2389; neighbours 1 P at 1.54 Å, 2 V at 2.07–2.19 Å
Volume 406.9 Å³ per formula unit, formation energy -94.38 eV per formula unit

---

### NdH2CP2O6
Space group C2/m (No. 12), 48 atoms in the conventional cell
Cell: a = 7.970 Å, b = 14.145 Å, c = 5.108 Å, β = 109.22 °
Nd ×4 at 0.5000 0.7279 0.5000; neighbours 8 O at 2.34–2.57 Å
P ×8 at 0.2634 0.8905 0.1131; neighbours 3 O at 1.50–1.57 Å, 1 C at 1.79 Å
H ×4 at 0.3178 0.0000 0.4857; neighbours 1 C at 1.09 Å
H ×4 at 0.0952 0.0000 0.2670; neighbours 1 C at 1.10 Å
C ×4 at 0.7331 0.5000 0.2681; neighbours 2 H at 1.09 Å, 2 P at 1.79 Å
O ×8 at 0.2134 0.8113 0.2802; neighbours 1 P at 1.54 Å, 2 Nd at 2.39–2.49 Å
O ×8 at 0.4686 0.8730 0.1853; neighbours 1 P at 1.57 Å, 1 Nd at 2.57 Å
O ×8 at 0.1565 0.8887 0.8110; neighbours 1 P at 1.50 Å, 1 Nd at 2.34 Å
Volume 135.9 Å³ per formula unit, formation energy -24.06 eV per formula unit

---

### Ca9Mn4Bi9
Space group Pbam (No. 55), 44 atoms in the conventional cell
Cell: a = 12.465 Å, b = 22.308 Å, c = 4.701 Å
Ca ×2 at 0.0000 0.5000 0.0000; neighbours 6 Bi at 3.30–3.37 Å, 2 Mn at 3.63 Å, 6 Ca at 4.19–4.22 Å
Ca ×4 at 0.3810 0.2357 0.5000; neighbours 6 Bi at 3.24–3.46 Å, 2 Mn at 3.77 Å, 5 Ca at 3.90–4.28 Å
Ca ×4 at 0.2170 0.1041 0.0000; neighbours 6 Bi at 3.20–3.57 Å, 2 Mn at 3.31–3.70 Å, 5 Ca at 4.16–4.28 Å
Ca ×4 at 0.4427 0.4083 0.5000; neighbours 6 Bi at 3.20–3.80 Å, 2 Mn at 3.28 Å, 5 Ca at 3.93–4.33 Å
Ca ×4 at 0.1365 0.3648 0.5000; neighbours 6 Bi at 3.21–3.86 Å, 4 Mn at 3.32–3.58 Å, 5 Ca at 3.90–4.19 Å
Mn ×4 at 0.2201 0.9556 0.0000; neighbours 4 Bi at 2.81–2.92 Å, 6 Ca at 3.28–3.63 Å
Mn ×4 at 0.3826 0.7602 0.0000; neighbours 4 Bi at 2.80–2.93 Å, 5 Ca at 3.32–3.77 Å
Bi ×2 at 0.5000 0.5000 0.0000; neighbours 2 Mn at 2.92 Å, 6 Ca at 3.20–3.57 Å
Bi ×4 at 0.1262 0.1920 0.5000; neighbours 2 Mn at 2.80 Å, 6 Ca at 3.20–3.86 Å
Bi ×4 at 0.3149 0.3312 0.0000; neighbours 2 Mn at 2.81–2.93 Å, 6 Ca at 3.28–3.32 Å
Bi ×4 at 0.4625 0.1466 0.0000; neighbours 1 Mn at 2.84 Å, 6 Ca at 3.20–3.30 Å
Bi ×4 at 0.3064 0.0064 0.5000; neighbours 2 Mn at 2.82 Å, 6 Ca at 3.24–3.80 Å
Volume 653.6 Å³ per formula unit, formation energy -16.41 eV per formula unit

---

### Li4Co3MnP4O16
Space group Pm (No. 6), 28 atoms in the conventional cell
Cell: a = 4.679 Å, b = 5.931 Å, c = 10.196 Å, β = 90.06 °
Li ×2 at 0.9979 0.2499 0.0033; neighbours 6 O at 2.07–2.15 Å
Li ×2 at 0.5016 0.7505 0.4971; neighbours 6 O at 2.06–2.19 Å
Mn ×1 at 0.0209 0.5000 0.7210; neighbours 6 O at 2.10–2.24 Å
Co ×1 at 0.9791 0.0000 0.2774; neighbours 6 O at 2.06–2.18 Å
Co ×1 at 0.5214 0.0000 0.7797; neighbours 6 O at 2.05–2.18 Å
Co ×1 at 0.4764 0.5000 0.2209; neighbours 6 O at 2.05–2.18 Å
P ×1 at 0.9152 0.5000 0.4025; neighbours 4 O at 1.52–1.55 Å
P ×1 at 0.5809 0.5000 0.9110; neighbours 4 O at 1.52–1.55 Å
P ×1 at 0.4153 0.0000 0.0938; neighbours 4 O at 1.52–1.56 Å
P ×1 at 0.0897 0.0000 0.5921; neighbours 4 O at 1.52–1.55 Å
O ×1 at 0.7912 0.5000 0.5419; neighbours 1 P at 1.54 Å, 2 Li at 2.06 Å, 1 Mn at 2.12 Å
O ×2 at 0.7789 0.2942 0.3318; neighbours 1 P at 1.55 Å, 2 Co at 2.06–2.18 Å, 1 Li at 2.14 Å
O ×1 at 0.7655 0.0000 0.5987; neighbours 1 P at 1.52 Å, 1 Co at 2.17 Å, 2 Li at 2.19 Å
O ×1 at 0.7396 0.0000 0.0978; neighbours 1 P at 1.52 Å, 2 Li at 2.14 Å, 1 Co at 2.15 Å
O ×2 at 0.7142 0.2939 0.8393; neighbours 1 P at 1.55 Å, 1 Co at 2.05 Å, 1 Li at 2.15 Å, 1 Mn at 2.24 Å
O ×1 at 0.7080 0.5000 0.0499; neighbours 1 P at 1.54 Å, 1 Co at 2.05 Å, 2 Li at 2.07 Å
O ×1 at 0.2920 0.0000 0.9541; neighbours 1 P at 1.54 Å, 1 Co at 2.08 Å, 2 Li at 2.08 Å
O ×2 at 0.2781 0.7950 0.1652; neighbours 1 P at 1.56 Å, 2 Co at 2.06–2.18 Å, 1 Li at 2.12 Å
O ×1 at 0.2570 0.5000 0.9089; neighbours 1 P at 1.52 Å, 2 Li at 2.15 Å, 1 Mn at 2.21 Å
O ×1 at 0.2396 0.5000 0.4000; neighbours 1 P at 1.52 Å, 1 Co at 2.14 Å, 2 Li at 2.16 Å
O ×2 at 0.2300 0.7962 0.6627; neighbours 1 P at 1.55 Å, 1 Mn at 2.10 Å, 1 Li at 2.13 Å, 1 Co at 2.18 Å
O ×1 at 0.2068 0.0000 0.4514; neighbours 1 P at 1.54 Å, 1 Co at 2.07 Å, 2 Li at 2.08 Å
Volume 283.0 Å³ per formula unit, formation energy -66.82 eV per formula unit